# Crystal structures (computed, from a machine-learned potential, ±5 kJ/mol per atom)

### ZrSb
Space group Cmcm (No. 63), 24 atoms in the conventional cell
Cell: a = 3.781 Å, b = 10.407 Å, c = 14.018 Å
Zr ×4 at 0.5000 0.3801 0.2500
Zr ×8 at 0.5000 0.0717 0.3920
Sb ×4 at 0.0000 0.1688 0.2500
Sb ×8 at 0.0000 0.1425 0.9511
Volume 46.0 Å³ per formula unit, formation energy −168 kJ/mol

### Sc
Space group R-3m (No. 166), 18 atoms in the conventional cell
Cell: a = 3.288 Å, c = 47.615 Å
Sc ×3 at 0.3333 0.6667 0.1667
Sc ×3 at 0.0000 0.0000 0.0000
Sc ×6 at 0.6667 0.3333 0.1114
Sc ×6 at 0.3333 0.6667 0.0562
Volume 24.8 Å³ per formula unit, formation energy 4 kJ/mol

---

# Lowest-energy products of mixtures of solids, 0 K

ZrSe2 + 4 Cs → Zr + 2 Cs2Se   −308 ± 30 kJ/mol
ZnO + Sm2O3: no products of lower energy found
2 TiS2 + Ni → NiTi2S4   −65 ± 20 kJ/mol
GaI3 + Co: no products of lower energy found

---

3 ZrSe2 + 2 U -> U2Se3 + 3 ZrSe   -4.24 ± 0.4 eV
RbF + SrF2: no products of lower energy found
PbF4 + 2 MnF2 -> 2 MnF3 + PbF2   -1.37 ± 0.08 eV
TcCl4 + YCl3: no products of lower energy found
CeCl3 + VCl5: no products of lower energy found
CaCl2 + PtCl2: no products of lower energy found
5 CeSe2 + 4 Np -> 5 CeSe + Np3Se4 + NpSe   -7.95 ± 0.7 eV
TaBr5 + KBr: no products of lower energy found

---

# Bond lengths by coordination number

| bond | neighbours | average length, median (Å) | average length, middle 80% (Å) | crystals | example |
| --- | --- | --- | --- | --- | --- |
| Zr(IV)–Se | 6 | 2.66 | 2.65–2.70 | 6 | ZrSe2 |

---

# QCu3ZrSe4, Q = Na, K and Cs, space group P-43m (No. 215) (±3 kJ/mol per atom)

compound    a (Å)  Q–Se distance (Å)  energy of formation (kJ/mol)
NaCu3ZrSe4  5.960  2.68               -724
KCu3ZrSe4   6.179  2.89               -682
CsCu3ZrSe4  6.410  3.10               -606

---

# Lowest-energy products of mixtures of solids, 0 K

ZrSe2 + Bi2Se3: no products of lower energy found
7 PdTe + 5 CrTe3 -> Cr5Te8 + 7 PdTe2   -2.23 ± 1 eV
3 Nb2O5 + 10 La -> 6 Nb + 5 La2O3   -33.20 ± 0.6 eV
USe3 + PbSe: no products of lower energy found
MnI2 + Tm -> Mn + TmI2   -2.13 ± 0.08 eV
2 H2O + Hf -> 2 H2 + HfO2   -4.93 ± 0.4 eV
2 TbF3 + 3 Sr -> 2 Tb + 3 SrF2   -3.10 ± 0.2 eV
RuF4 + IrF4: no products of lower energy found
ReO2 + MgO: no products of lower energy found
Y2Te3 + Mg: no products of lower energy found

---

3 ZrSe2 + 4 Nd -> 4 NdSe + Zr2Se + ZrSe   -233 ± 11 kcal/mol
CdBr2 + TbBr3: no products of lower energy found
Pm2S3 + CdS: no products of lower energy found
AgCl + HfCl4: no products of lower energy found
3 Cs2O + Nb -> 5 Cs + CsNbO3   -71 ± 5 kcal/mol
ThO2 + Ag: no products of lower energy found
TcO2 + 2 CoO -> Co2TcO4   -3 ± 3 kcal/mol
CdBr2 + PrBr3: no products of lower energy found
AlF3 + V: no products of lower energy found
3 CuF2 + 2 La -> 3 Cu + 2 LaF3   -437 ± 5 kcal/mol

---

ZrSe2 + Tb2Se3 ⟶ Tb2ZrSe5   -1 ± 6 kcal/mol
LiBr + InBr3: no products of lower energy found
3 TiO2 + 4 Dy ⟶ 3 Ti + 2 Dy2O3   -214 ± 6 kcal/mol
OsTe2 + 2 Pb ⟶ Os + 2 PbTe   -20 ± 4 kcal/mol
6 Cs2Te + 2 WTe2 ⟶ 2 W + Cs5Te3 + 7 CsTe   -44 ± 20 kcal/mol
7 Li3N + 7 Mn3N2 ⟶ 9 Mn2N + 3 Li7MnN4   -109 ± 30 kcal/mol